## Polymorphs of CsTlF3 (calculated, machine-learned potential, ±7 meV/atom)

A) Fm-3m, 106.9 Å³ per formula unit, energy above the lowest 0 meV/atom; a = 9.491 Å
   Cs: 12 F at 3.36 Å
   Tl: 6 F at 2.14–2.61 Å
   F: 2 Tl at 2.14–2.61 Å, 4 Cs at 3.36 Å
B) Pm, 107.1 Å³ per formula unit, energy above the lowest 34 meV/atom; a = 6.901 Å, b = 4.495 Å, c = 6.919 Å, β = 93.1 °
   Cs: 11 F at 2.81–3.69 Å
   Tl: 5 to 6 F at 2.10–2.80 Å
   F: 1 to 2 Tl at 2.10–2.80 Å, 2 to 4 Cs at 2.81–3.69 Å
C) Pm-3m, 100.2 Å³ per formula unit, energy above the lowest 127 meV/atom; a = 4.645 Å
   Cs: 12 F at 3.28 Å
   Tl: 6 F at 2.32 Å
   F: 2 Tl at 2.32 Å, 4 Cs at 3.28 Å

## Polymorphs of CsTmS2 (±0.6 kcal/mol)

1) P6_3/mmc, 111.0 Å³ per formula unit, relative energy 0.0 kcal/mol
   Cs: 6 S at 3.43 Å
   Tm: 6 S at 2.73 Å
   S: 3 Tm at 2.73 Å, 3 Cs at 3.43 Å
2) R-3m, 111.3 Å³ per formula unit, relative energy 0.2 kcal/mol
   Cs: 6 S at 3.44 Å
   Tm: 6 S at 2.73 Å
   S: 3 Tm at 2.73 Å, 3 Cs at 3.44 Å